## Crystal structure (calculated, machine-learned potential, ±0.05 eV/atom)

### LiMg6Co
Space group Cmmm (No. 65), 32 atoms in the conventional cell
Cell: a = 13.846 Å, b = 13.894 Å, c = 3.331 Å
Li ×4 at 0.5000 0.7509 0.0000
Mg ×2 at 0.0000 0.0000 0.0000
Mg ×4 at 0.2500 0.2500 0.0000
Mg ×8 at 0.3603 0.6097 0.5000
Mg ×8 at 0.6406 0.8912 0.5000
Mg ×2 at 0.5000 0.0000 0.0000
Co ×4 at 0.2497 0.0000 0.0000
Volume 160.2 Å³ per formula unit, formation energy 0.065 eV/atom

---

## Crystal structures (±0.03 eV/atom)

### LiMg6CoO8
Space group P4/mmm (No. 123), 16 atoms in the conventional cell
Cell: a = 4.132 Å, c = 8.397 Å
Li ×1 at 0.0000 0.0000 0.0000; neighbours 6 O at 2.07–2.15 Å
Mg ×1 at 0.5000 0.5000 0.5000; neighbours 6 O at 2.07–2.18 Å
Mg ×1 at 0.0000 0.0000 0.5000; neighbours 6 O at 2.05–2.07 Å
Mg ×4 at 0.0000 0.5000 0.7539; neighbours 6 O at 2.07–2.13 Å
Co ×1 at 0.5000 0.5000 0.0000; neighbours 6 O at 2.02–2.07 Å
O ×2 at 0.5000 0.5000 0.7598; neighbours 1 Co at 2.02 Å, 5 Mg at 2.07–2.18 Å
O ×2 at 0.0000 0.0000 0.7441; neighbours 5 Mg at 2.05–2.07 Å, 1 Li at 2.15 Å
O ×2 at 0.0000 0.5000 0.0000; neighbours 2 Co at 2.07 Å, 2 Li at 2.07 Å, 2 Mg at 2.07 Å
O ×2 at 0.0000 0.5000 0.5000; neighbours 6 Mg at 2.07–2.13 Å
Volume 143.3 Å³ per formula unit, formation energy -2.709 eV/atom
Same arrangement of atoms: Mg6CoTiO8, NaMg6YO8, RbMg6MnO8, SrMg6CuO8

### LiMg6CoO8
Space group P4/mmm (No. 123), 16 atoms in the conventional cell
Cell: a = 4.164 Å, c = 8.322 Å
Li ×1 at 0.0000 0.0000 0.5000; neighbours 6 O at 2.08–2.28 Å
Mg ×1 at 0.5000 0.5000 0.0000; neighbours 6 O at 2.05–2.08 Å
Mg ×1 at 0.5000 0.5000 0.5000; neighbours 6 O at 2.08–2.11 Å
Mg ×4 at 0.5000 0.0000 0.7404; neighbours 6 O at 2.00–2.16 Å
Co ×1 at 0.0000 0.0000 0.0000; neighbours 6 O at 1.88–2.08 Å
O ×2 at 0.0000 0.0000 0.7745; neighbours 1 Co at 1.88 Å, 4 Mg at 2.10 Å, 1 Li at 2.28 Å
O ×2 at 0.5000 0.5000 0.7531; neighbours 6 Mg at 2.05–2.11 Å
O ×2 at 0.5000 0.0000 0.0000; neighbours 4 Mg at 2.08–2.16 Å, 2 Co at 2.08 Å
O ×2 at 0.5000 0.0000 0.5000; neighbours 4 Mg at 2.00–2.08 Å, 2 Li at 2.08 Å
Volume 144.3 Å³ per formula unit, formation energy -2.714 eV/atom
Same arrangement of atoms: Mg6CdCoO8, LiMg6FeO8, Mg6MnNbO8, Mg6ZnVO8

### Li4MgCo3O8
Space group R-3m (No. 166), 48 atoms in the conventional cell
Cell: a = 5.650 Å, c = 14.012 Å
Li ×3 at 0.6667 0.3333 0.8333; neighbours 6 O at 2.02 Å
Li ×9 at 0.1667 0.8333 0.8333; neighbours 6 O at 2.10 Å
Mg ×3 at 0.0000 0.0000 0.0000; neighbours 6 O at 2.00 Å
Co ×9 at 0.0000 0.5000 0.0000; neighbours 6 O at 1.91 Å
O ×6 at 0.0000 0.0000 0.7392; neighbours 3 Co at 1.92 Å, 3 Li at 2.10 Å
O ×18 at 0.5076 0.4924 0.7412; neighbours 2 Co at 1.91 Å, 1 Mg at 2.00 Å, 3 Li at 2.02–2.11 Å
Volume 129.1 Å³ per formula unit, formation energy -1.898 eV/atom
Same arrangement of atoms: Li4Fe3VO8, Li4CuFe3O8, Li4Co3CuO8, Li4Ni3TeO8

### Li14MgCo13O28
Space group P-1 (No. 2), 56 atoms in the conventional cell
Cell: a = 7.425 Å, b = 7.978 Å, c = 8.460 Å, α = 102.90 °, β = 104.52 °, γ = 105.41 °
Li ×2 at 0.9321 0.2881 0.2167; neighbours 6 O at 1.96–2.11 Å
Li ×2 at 0.8562 0.0719 0.4287; neighbours 6 O at 2.08 Å
Li ×2 at 0.6422 0.4296 0.0743; neighbours 6 O at 1.96–2.10 Å
Li ×2 at 0.7828 0.8541 0.6407; neighbours 6 O at 2.06–2.11 Å
Li ×2 at 0.5722 0.2169 0.2886; neighbours 6 O at 2.07–2.11 Å
Li ×2 at 0.2882 0.3594 0.1458; neighbours 6 O at 2.06–2.11 Å
Li ×1 at 0.5000 0.0000 0.5000; neighbours 6 O at 1.98–2.10 Å
Li ×1 at 0.0000 0.5000 0.0000; neighbours 6 O at 2.07 Å
Mg ×1 at 0.5000 0.5000 0.5000; neighbours 6 O at 2.01 Å
Co ×2 at 0.9283 0.7859 0.2137; neighbours 6 O at 1.90 Å
Co ×2 at 0.6426 0.9283 0.0706; neighbours 6 O at 1.90 Å
Co ×2 at 0.8573 0.5715 0.4282; neighbours 6 O at 1.91 Å
Co ×2 at 0.7857 0.3568 0.6433; neighbours 6 O at 1.91 Å
Co ×2 at 0.5716 0.7148 0.2851; neighbours 6 O at 1.91 Å
Co ×2 at 0.7141 0.1422 0.8570; neighbours 6 O at 1.91 Å
Co ×1 at 0.0000 0.0000 0.0000; neighbours 6 O at 1.91 Å
O ×2 at 0.9378 0.5533 0.2282; neighbours 3 Co at 1.91 Å, 3 Li at 2.07 Å
O ×2 at 0.9188 0.0190 0.1986; neighbours 3 Co at 1.91 Å, 3 Li at 2.09–2.11 Å
O ×2 at 0.8653 0.3377 0.4441; neighbours 3 Co at 1.91 Å, 3 Li at 2.07–2.08 Å
O ×2 at 0.6342 0.1616 0.0561; neighbours 3 Co at 1.91 Å, 3 Li at 2.09–2.11 Å
O ×2 at 0.6524 0.6960 0.0855; neighbours 3 Co at 1.90 Å, 3 Li at 2.09 Å
O ×2 at 0.8487 0.8056 0.4130; neighbours 3 Co at 1.91 Å, 3 Li at 2.08 Å
O ×2 at 0.7910 0.5952 0.6344; neighbours 2 Co at 1.91 Å, 3 Li at 1.96–2.07 Å, 1 Mg at 2.01 Å
O ×2 at 0.9905 0.2330 0.9845; neighbours 3 Co at 1.91 Å, 3 Li at 2.09–2.11 Å
O ×2 at 0.5845 0.4801 0.2904; neighbours 2 Co at 1.91 Å, 3 Li at 1.96–2.07 Å, 1 Mg at 2.01 Å
O ×2 at 0.7964 0.1233 0.6589; neighbours 3 Co at 1.90 Å, 3 Li at 2.08 Å
O ×2 at 0.5629 0.9485 0.2688; neighbours 3 Co at 1.90–1.92 Å, 3 Li at 2.08–2.10 Å
O ×2 at 0.2763 0.0910 0.1284; neighbours 3 Co at 1.91 Å, 3 Li at 2.09 Å
O ×2 at 0.7053 0.3755 0.8430; neighbours 3 Co at 1.91 Å, 3 Li at 2.08–2.10 Å
O ×2 at 0.4908 0.7460 0.4838; neighbours 2 Co at 1.91 Å, 3 Li at 1.98–2.07 Å, 1 Mg at 2.02 Å
Volume 444.6 Å³ per formula unit, formation energy -1.809 eV/atom

### Li2MgCo13O28
Space group P1 (No. 1), 44 atoms in the conventional cell
Cell: a = 7.444 Å, b = 7.956 Å, c = 8.450 Å, α = 103.03 °, β = 105.07 °, γ = 105.99 °
Li ×1 at 0.5004 0.9969 0.5044; neighbours 6 O at 1.96–2.11 Å
Li ×1 at 0.3536 0.5722 0.9230; neighbours 6 O at 1.97–2.15 Å
Mg ×1 at 0.5007 0.5030 0.5041; neighbours 6 O at 2.00–2.04 Å
Co ×1 at 0.7203 0.1535 0.8672; neighbours 6 O at 1.86–1.88 Å
Co ×1 at 0.3583 0.0715 0.9308; neighbours 6 O at 1.85–1.89 Å
Co ×1 at 0.0029 0.0037 0.0034; neighbours 6 O at 1.86 Å
Co ×1 at 0.0666 0.2037 0.7794; neighbours 6 O at 1.85–1.88 Å
Co ×1 at 0.4274 0.2831 0.7144; neighbours 6 O at 1.83–1.90 Å
Co ×1 at 0.7899 0.3625 0.6476; neighbours 6 O at 1.80–1.90 Å
Co ×1 at 0.1341 0.4157 0.5592; neighbours 6 O at 1.82–1.90 Å
Co ×1 at 0.8564 0.5707 0.4265; neighbours 6 O at 1.83–1.89 Å
Co ×1 at 0.2068 0.6309 0.3462; neighbours 6 O at 1.81–1.92 Å
Co ×1 at 0.5729 0.7138 0.2845; neighbours 6 O at 1.80–1.91 Å
Co ×1 at 0.9301 0.7898 0.2155; neighbours 6 O at 1.86–1.89 Å
Co ×1 at 0.6499 0.9418 0.0811; neighbours 6 O at 1.85–1.89 Å
Co ×1 at 0.2855 0.8576 0.1424; neighbours 6 O at 1.86 Å
O ×1 at 0.9222 0.0181 0.1970; neighbours 3 Co at 1.86 Å
O ×1 at 0.9938 0.2289 0.9782; neighbours 3 Co at 1.86–1.88 Å
O ×1 at 0.4463 0.0606 0.7399; neighbours 3 Co at 1.87–1.89 Å, 1 Li at 2.11 Å
O ×1 at 0.7905 0.1291 0.6673; neighbours 3 Co at 1.88–1.90 Å, 1 Li at 2.05 Å
O ×1 at 0.6329 0.1624 0.0556; neighbours 3 Co at 1.85–1.88 Å
O ×1 at 0.2767 0.0839 0.1213; neighbours 3 Co at 1.85 Å
O ×1 at 0.3394 0.2949 0.9043; neighbours 3 Co at 1.87 Å, 1 Li at 2.15 Å
O ×1 at 0.7051 0.3750 0.8407; neighbours 3 Co at 1.86–1.90 Å
O ×1 at 0.5177 0.2591 0.5316; neighbours 2 Co at 1.83–1.85 Å, 1 Li at 2.01 Å, 1 Mg at 2.04 Å
O ×1 at 0.1494 0.1906 0.5890; neighbours 3 Co at 1.86–1.90 Å
O ×1 at 0.8623 0.3410 0.4476; neighbours 3 Co at 1.85–1.89 Å
O ×1 at 0.0643 0.4340 0.7617; neighbours 3 Co at 1.87–1.90 Å, 1 Li at 2.05 Å
O ×1 at 0.7976 0.5840 0.6257; neighbours 2 Co at 1.80–1.83 Å, 1 Mg at 2.02 Å
O ×1 at 0.4001 0.5021 0.7020; neighbours 2 Co at 1.83–1.87 Å, 1 Li at 1.97 Å, 1 Mg at 2.00 Å
O ×1 at 0.5930 0.4966 0.2967; neighbours 2 Co at 1.80–1.83 Å, 1 Mg at 2.04 Å
O ×1 at 0.2032 0.4090 0.3675; neighbours 2 Co at 1.81 Å, 1 Mg at 2.04 Å
O ×1 at 0.9360 0.5614 0.2313; neighbours 3 Co at 1.85–1.89 Å
O ×1 at 0.1309 0.6465 0.5416; neighbours 3 Co at 1.87 Å
O ×1 at 0.8482 0.8001 0.4068; neighbours 3 Co at 1.86–1.89 Å
O ×1 at 0.4791 0.7388 0.4672; neighbours 2 Co at 1.85 Å, 1 Li at 1.96 Å, 1 Mg at 2.01 Å
O ×1 at 0.2964 0.6278 0.1526; neighbours 3 Co at 1.87–1.92 Å, 1 Li at 2.07 Å
O ×1 at 0.6550 0.7104 0.0925; neighbours 3 Co at 1.87 Å, 1 Li at 2.13 Å
O ×1 at 0.7288 0.9259 0.8881; neighbours 3 Co at 1.86 Å
O ×1 at 0.3742 0.8467 0.9537; neighbours 3 Co at 1.87–1.89 Å, 1 Li at 2.10 Å
O ×1 at 0.2046 0.8671 0.3342; neighbours 3 Co at 1.86–1.91 Å, 1 Li at 2.10 Å
O ×1 at 0.5582 0.9445 0.2696; neighbours 3 Co at 1.87–1.90 Å, 1 Li at 2.11 Å
O ×1 at 0.0119 0.7775 0.0237; neighbours 3 Co at 1.86 Å
O ×1 at 0.0838 0.9845 0.8099; neighbours 3 Co at 1.85–1.87 Å
Volume 440.1 Å³ per formula unit, formation energy -1.108 eV/atom

### Li4Co3Ni3Mn2O16
Space group P1 (No. 1), 28 atoms in the conventional cell
Cell: a = 5.581 Å, b = 5.611 Å, c = 9.054 Å, α = 90.41 °, β = 90.10 °, γ = 119.78 °
Li ×1 at 0.3364 0.6760 0.1005; neighbours 4 O at 1.86–1.91 Å
Li ×1 at 0.0016 0.0016 0.0036; neighbours 4 O at 1.72–1.85 Å
Li ×1 at 0.9968 0.9931 0.5036; neighbours 4 O at 1.71–1.85 Å
Li ×1 at 0.6629 0.3325 0.6033; neighbours 4 O at 1.86–1.95 Å
Mn ×1 at 0.3283 0.6581 0.5147; neighbours 6 O at 1.88–1.96 Å
Mn ×1 at 0.6712 0.3341 0.0120; neighbours 6 O at 1.89–1.96 Å
Co ×1 at 0.6623 0.8311 0.7863; neighbours 6 O at 1.85–1.94 Å
Co ×1 at 0.1714 0.3403 0.7865; neighbours 6 O at 1.85–1.94 Å
Co ×1 at 0.8275 0.1686 0.2861; neighbours 6 O at 1.85–1.95 Å
Ni ×1 at 0.1710 0.8312 0.7862; neighbours 6 O at 1.83–1.93 Å
Ni ×1 at 0.8288 0.6596 0.2856; neighbours 6 O at 1.84–1.92 Å
Ni ×1 at 0.3358 0.1706 0.2872; neighbours 6 O at 1.83–2.03 Å
O ×1 at 0.6661 0.8318 0.4006; neighbours 1 Li at 1.85 Å, 1 Ni at 1.92 Å, 1 Mn at 1.94 Å, 1 Co at 1.95 Å
O ×1 at 0.4814 0.5196 0.6600; neighbours 1 Li at 1.86 Å, 2 Co at 1.90 Å, 1 Mn at 1.93 Å
O ×1 at 0.3345 0.6696 0.8898; neighbours 1 Ni at 1.83 Å, 2 Co at 1.85 Å, 1 Li at 1.91 Å
O ×1 at 0.0018 0.9993 0.6922; neighbours 1 Li at 1.71 Å, 1 Ni at 1.84 Å, 2 Co at 1.86 Å
O ×1 at 0.9996 0.9962 0.1939; neighbours 1 Li at 1.72 Å, 2 Ni at 1.83 Å, 1 Co at 1.86 Å
O ×1 at 0.1588 0.3254 0.4071; neighbours 1 Li at 1.85 Å, 1 Mn at 1.88 Å, 1 Ni at 1.94 Å, 1 Co at 1.94 Å
O ×1 at 0.4790 0.9595 0.6599; neighbours 1 Ni at 1.89 Å, 1 Li at 1.89 Å, 1 Co at 1.90 Å, 1 Mn at 1.96 Å
O ×1 at 0.0380 0.5192 0.6618; neighbours 1 Ni at 1.89 Å, 1 Li at 1.89 Å, 1 Co at 1.90 Å, 1 Mn at 1.94 Å
O ×1 at 0.8378 0.1676 0.9035; neighbours 1 Li at 1.84 Å, 1 Mn at 1.89 Å, 2 Co at 1.94 Å
O ×1 at 0.1559 0.8186 0.4057; neighbours 1 Li at 1.84 Å, 1 Mn at 1.89 Å, 2 Ni at 1.92–2.03 Å
O ×1 at 0.9633 0.4810 0.1625; neighbours 1 Ni at 1.88 Å, 1 Li at 1.90 Å, 1 Co at 1.90 Å, 1 Mn at 1.96 Å
O ×1 at 0.5215 0.0440 0.1558; neighbours 1 Li at 1.86 Å, 1 Co at 1.89 Å, 1 Ni at 1.93 Å, 1 Mn at 1.93 Å
O ×1 at 0.6631 0.3362 0.3881; neighbours 2 Ni at 1.83 Å, 1 Co at 1.85 Å, 1 Li at 1.95 Å
O ×1 at 0.8412 0.6727 0.9016; neighbours 1 Li at 1.84 Å, 1 Ni at 1.91 Å, 1 Mn at 1.94 Å, 1 Co at 1.94 Å
O ×1 at 0.5317 0.4973 0.1516; neighbours 1 Li at 1.87 Å, 2 Ni at 1.88–2.03 Å, 1 Mn at 1.93 Å
O ×1 at 0.3325 0.1659 0.9023; neighbours 1 Li at 1.85 Å, 1 Mn at 1.91 Å, 1 Ni at 1.93 Å, 1 Co at 1.94 Å
Volume 246.1 Å³ per formula unit, formation energy -1.557 eV/atom